## Crystal structure (computed, ±0.05 eV per atom)

### CaAuSn
Space group Pnma (No. 62), 60 atoms in the conventional cell
Cell: a = 36.804 Å, b = 4.679 Å, c = 8.089 Å
Ca ×4 at 0.4992 0.7500 0.7146
Ca ×4 at 0.6002 0.7500 0.7916
Ca ×4 at 0.7012 0.7500 0.7115
Ca ×4 at 0.8007 0.7500 0.7912
Ca ×4 at 0.9000 0.7500 0.7098
Sn ×4 at 0.5596 0.7500 0.4149
Sn ×4 at 0.6399 0.7500 0.4154
Sn ×4 at 0.7396 0.7500 0.0878
Sn ×4 at 0.8401 0.7500 0.4158
Sn ×4 at 0.9590 0.7500 0.4140
Au ×4 at 0.5402 0.7500 0.0861
Au ×4 at 0.6601 0.7500 0.0874
Au ×4 at 0.7587 0.7500 0.4157
Au ×4 at 0.8555 0.7500 0.0870
Au ×4 at 0.9445 0.7500 0.0855
Volume 69.7 Å³ per formula unit, formation energy -2.23 eV per formula unit


## Crystal structures (±5 kJ/mol per atom)

CaAu2Tl
Space group Fmmm (No. 69), 16 atoms in the conventional cell
Cell: a = 6.979 Å, b = 6.993 Å, c = 7.008 Å
Ca ×4 at 0.5000 0.0000 0.0000; neighbours 8 Au at 3.03 Å, 6 Tl at 3.49 Å
Tl ×4 at 0.5000 0.5000 0.0000; neighbours 8 Au at 3.03 Å, 6 Ca at 3.49 Å
Au ×8 at 0.7500 0.7500 0.7500; neighbours 4 Ca at 3.03 Å, 4 Tl at 3.03 Å
Volume 85.5 Å³ per formula unit, formation energy -159 kJ/mol

Ca2Au9Zn3
Space group C222 (No. 21), 28 atoms in the conventional cell
Cell: a = 5.254 Å, b = 9.829 Å, c = 9.798 Å
Ca ×4 at 0.7500 0.2500 0.7550; neighbours 14 Au at 2.95–3.68 Å, 2 Zn at 3.68 Å
Zn ×2 at 0.0000 0.5000 0.5000; neighbours 2 Zn at 2.63 Å, 8 Au at 2.76–2.82 Å
Zn ×2 at 0.5000 0.0000 0.0000; neighbours 10 Au at 2.63–2.88 Å, 4 Ca at 3.68 Å
Zn ×2 at 0.0000 0.0000 0.5000; neighbours 2 Zn at 2.63 Å, 8 Au at 2.77–2.82 Å
Au ×4 at 0.7500 0.2500 0.0568; neighbours 6 Au at 2.77–2.85 Å, 2 Zn at 2.84 Å, 3 Ca at 2.96–3.21 Å
Au ×4 at 0.2500 0.2500 0.5458; neighbours 4 Au at 2.75–2.78 Å, 4 Zn at 2.82 Å, 3 Ca at 2.95–3.33 Å
Au ×8 at 0.2520 0.0506 0.7429; neighbours 5 Au at 2.75–2.89 Å, 3 Zn at 2.76–2.88 Å, 3 Ca at 2.96–3.29 Å
Au ×2 at 0.0000 0.0000 0.0000; neighbours 2 Zn at 2.63 Å, 8 Au at 2.84–2.89 Å, 4 Ca at 3.68 Å
Volume 253.0 Å³ per formula unit, formation energy -554 kJ/mol

Au5Cd8
Space group I-43m (No. 217), 52 atoms in the conventional cell
Cell: a = 9.866 Å
Cd ×8 at 0.3901 0.6099 0.6099; neighbours 6 Au at 2.88–2.95 Å, 6 Cd at 2.94–3.07 Å
Cd ×24 at 0.1859 0.8141 0.5343; neighbours 6 Au at 2.81–3.15 Å, 5 Cd at 2.93–2.94 Å
Au ×8 at 0.6746 0.3254 0.3254; neighbours 9 Cd at 2.83–2.95 Å, 3 Au at 3.03 Å
Au ×12 at 0.1426 0.5000 0.5000; neighbours 10 Cd at 2.81–3.15 Å, 3 Au at 2.81–3.03 Å
Volume 240.1 Å³ per formula unit, formation energy -208 kJ/mol
Same arrangement of atoms: Ag5Cd8, Fe5Al8, Cu5Zn8, Ag5Zn8

AuCd
Space group P31m (No. 157), 18 atoms in the conventional cell
Cell: a = 8.066 Å, c = 5.754 Å
Cd ×3 at 0.0000 0.6493 0.2138; neighbours 8 Au at 2.86–2.95 Å, 5 Cd at 3.12–3.21 Å
Cd ×3 at 0.3149 0.0000 0.9120; neighbours 8 Au at 2.81–2.95 Å, 4 Cd at 2.99–3.21 Å
Cd ×2 at 0.3333 0.6667 0.5072; neighbours 8 Au at 2.82–2.92 Å, 3 Cd at 3.12 Å
Cd ×1 at 0.0000 0.0000 0.6378; neighbours 8 Au at 2.83–2.93 Å, 3 Cd at 2.99 Å
Au ×3 at 0.0000 0.6445 0.7129; neighbours 8 Cd at 2.86–2.95 Å, 5 Au at 3.08–3.21 Å
Au ×3 at 0.3132 0.0000 0.4141; neighbours 8 Cd at 2.82–2.95 Å, 4 Au at 2.96–3.21 Å
Au ×2 at 0.3333 0.6667 0.0004; neighbours 8 Cd at 2.81–2.92 Å, 3 Au at 3.08 Å
Au ×1 at 0.0000 0.0000 0.1463; neighbours 8 Cd at 2.83–2.93 Å, 3 Au at 2.96 Å
Volume 36.0 Å³ per formula unit, formation energy -39 kJ/mol

AuCd
Space group Pm-3m (No. 221), 2 atoms in the conventional cell
Cell: a = 3.302 Å
Cd ×1 at 0.5000 0.5000 0.5000; neighbours 8 Au at 2.86 Å, 6 Cd at 3.30 Å
Au ×1 at 0.0000 0.0000 0.0000; neighbours 8 Cd at 2.86 Å, 6 Au at 3.30 Å
Volume 36.0 Å³ per formula unit, formation energy -39 kJ/mol
Same arrangement of atoms: PuRu, ScRh, HfIr, NbRu

AuCd
Space group P-6m2 (No. 187), 2 atoms in the conventional cell
Cell: a = 3.004 Å, c = 4.613 Å
Cd ×1 at 0.3333 0.6667 0.0000; neighbours 6 Au at 2.89 Å, 6 Cd at 3.00 Å
Au ×1 at 0.6667 0.3333 0.5000; neighbours 6 Cd at 2.89 Å, 6 Au at 3.00 Å
Volume 36.0 Å³ per formula unit, formation energy -25 kJ/mol
Same arrangement of atoms: YTh, RuPd, FeGa, RuOs

Au3Cd
Space group Pm-3m (No. 221), 4 atoms in the conventional cell
Cell: a = 4.099 Å
Cd ×1 at 0.5000 0.5000 0.5000; neighbours 12 Au at 2.90 Å
Au ×3 at 0.5000 0.0000 0.0000; neighbours 4 Cd at 2.90 Å, 8 Au at 2.90 Å
Volume 68.9 Å³ per formula unit, formation energy -58 kJ/mol
Same arrangement of atoms: Ca3Zn, Rb3Pu, Rh3Sb, Na3Ce

AuCd3
Space group P-3m1 (No. 164), 4 atoms in the conventional cell
Cell: a = 3.082 Å, c = 9.399 Å
Cd ×2 at 0.6667 0.3333 0.2621; neighbours 3 Au at 2.86 Å, 9 Cd at 3.04–3.08 Å
Cd ×1 at 0.0000 0.0000 0.0000; neighbours 12 Cd at 3.04–3.08 Å
Au ×1 at 0.0000 0.0000 0.5000; neighbours 6 Cd at 2.86 Å, 6 Au at 3.08 Å
Volume 77.3 Å³ per formula unit, formation energy -25 kJ/mol